## Crystal structures (computed, ±1.2 kcal/mol per atom)

BaCa2P6N12
Space group Pa-3 (No. 205), 84 atoms in the conventional cell
Cell: a = 9.896 Å
Ba ×4 at 0.0000 0.5000 0.5000; neighbours 12 N at 2.95–3.04 Å
Ca ×8 at 0.3752 0.1248 0.8752; neighbours 9 N at 2.56–2.87 Å
P ×24 at 0.6909 0.3479 0.3797; neighbours 4 N at 1.63–1.64 Å
N ×24 at 0.7155 0.5087 0.4116; neighbours 2 P at 1.63–1.64 Å, 1 Ca at 2.56 Å, 1 Ba at 2.95 Å
N ×24 at 0.1636 0.7293 0.6223; neighbours 2 P at 1.63 Å, 2 Ca at 2.73–2.87 Å, 1 Ba at 3.04 Å
Volume 242.3 Å³ per formula unit, formation energy −471 kcal/mol
Same arrangement of atoms: BaSr2P6N12

---

Ba3Ca2Si2N6
Space group C2/c (No. 15), 52 atoms in the conventional cell
Cell: a = 10.041 Å, b = 6.778 Å, c = 13.251 Å, β = 101.63 °
Ba ×4 at 0.5000 0.1000 0.2500; neighbours 6 N at 2.61–3.00 Å
Ba ×8 at 0.5604 0.7638 0.4941; neighbours 8 N at 2.66–3.61 Å
Ca ×8 at 0.1525 0.0644 0.2174; neighbours 5 N at 2.36–2.76 Å
Si ×8 at 0.7793 0.8538 0.0791; neighbours 4 N at 1.73–1.82 Å, 1 Si at 2.49 Å
N ×8 at 0.9370 0.9556 0.1293; neighbours 1 Si at 1.73 Å, 2 Ca at 2.36–2.49 Å, 3 Ba at 2.66–2.89 Å
N ×8 at 0.2863 0.0900 0.0554; neighbours 2 Si at 1.81 Å, 1 Ca at 2.76 Å, 5 Ba at 2.84–3.61 Å
N ×8 at 0.6662 0.9037 0.1597; neighbours 1 Si at 1.74 Å, 2 Ca at 2.44 Å, 3 Ba at 2.61–3.18 Å
Volume 220.8 Å³ per formula unit, formation energy −348 kcal/mol

---

BaCa2WN4
Space group Pbca (No. 61), 64 atoms in the conventional cell
Cell: a = 9.343 Å, b = 11.597 Å, c = 10.216 Å
Ba ×8 at 0.6810 0.6211 0.7373; neighbours 8 N at 2.71–3.35 Å
Ca ×8 at 0.5320 0.8972 0.6231; neighbours 6 N at 2.35–2.97 Å
Ca ×8 at 0.8747 0.8662 0.5377; neighbours 6 N at 2.40–2.94 Å
W ×8 at 0.6979 0.8882 0.9021; neighbours 4 N at 1.86–1.88 Å
N ×8 at 0.8014 0.8329 0.7594; neighbours 1 W at 1.86 Å, 3 Ca at 2.40–2.97 Å, 2 Ba at 2.71–3.35 Å
N ×8 at 0.8207 0.5278 0.5105; neighbours 1 W at 1.87 Å, 3 Ca at 2.35–2.63 Å, 2 Ba at 2.87–3.28 Å
N ×8 at 0.6109 0.7334 0.4944; neighbours 1 W at 1.88 Å, 3 Ca at 2.43–2.94 Å, 2 Ba at 2.88–3.19 Å
N ×8 at 0.5593 0.9926 0.8436; neighbours 1 W at 1.87 Å, 3 Ca at 2.52–2.65 Å, 2 Ba at 2.82–3.05 Å
Volume 138.4 Å³ per formula unit, formation energy −199 kcal/mol

---

Na2Ba4CaTi3Si4S2O26
Space group P1 (No. 1), 42 atoms in the conventional cell
Cell: a = 5.420 Å, b = 7.111 Å, c = 14.590 Å, α = 81.10 °, β = 85.24 °, γ = 89.99 °
Ba ×1 at 0.5847 0.8311 0.6187; neighbours 12 O at 2.73–3.49 Å
Ba ×1 at 0.0672 0.2944 0.7053; neighbours 11 O at 2.67–2.91 Å
Ba ×1 at 0.9986 0.0043 0.0165; neighbours 12 O at 2.73–3.47 Å
Ba ×1 at 0.5167 0.5422 0.9302; neighbours 11 O at 2.67–2.91 Å
Na ×1 at 0.2909 0.4247 0.3178; neighbours 6 O at 2.32–2.50 Å
Na ×1 at 0.7917 0.6843 0.3182; neighbours 6 O at 2.25–2.44 Å
Ca ×1 at 0.7901 0.1436 0.3176; neighbours 6 O at 2.25–2.42 Å
Ti ×1 at 0.6092 0.3554 0.5210; neighbours 5 O at 1.67–1.99 Å
Ti ×1 at 0.2907 0.9071 0.3180; neighbours 6 O at 1.83–2.16 Å
Ti ×1 at 0.9741 0.4805 0.1142; neighbours 5 O at 1.67–1.99 Å
Si ×1 at 0.4692 0.1955 0.1247; neighbours 4 O at 1.59–1.66 Å
Si ×1 at 0.1124 0.6407 0.5098; neighbours 4 O at 1.59–1.66 Å
Si ×1 at 0.4707 0.7599 0.1277; neighbours 4 O at 1.59–1.66 Å
Si ×1 at 0.1140 0.0757 0.5088; neighbours 4 O at 1.59–1.66 Å
S ×1 at 0.0471 0.7163 0.7951; neighbours 4 O at 1.46–1.48 Å
S ×1 at 0.5375 0.1201 0.8404; neighbours 4 O at 1.46–1.48 Å
O ×1 at 0.1003 0.8454 0.5511; neighbours 2 Si at 1.66 Å, 2 Ba at 2.88 Å
O ×1 at 0.0569 0.9176 0.7562; neighbours 1 S at 1.46 Å, 3 Ba at 2.67–3.49 Å
O ×1 at 0.5289 0.9188 0.8794; neighbours 1 S at 1.46 Å, 3 Ba at 2.67–3.47 Å
O ×1 at 0.8553 0.5322 0.5566; neighbours 1 Si at 1.64 Å, 1 Ti at 1.99 Å, 2 Ba at 2.80–2.86 Å
O ×1 at 0.9512 0.4383 0.2303; neighbours 1 Ti at 1.67 Å, 2 Na at 2.32–2.44 Å, 1 Ca at 2.40 Å
O ×1 at 0.2366 0.3047 0.0766; neighbours 1 Si at 1.63 Å, 1 Ti at 1.99 Å, 2 Ba at 2.79–2.84 Å
O ×1 at 0.7266 0.6794 0.0816; neighbours 1 Si at 1.63 Å, 1 Ti at 1.98 Å, 2 Ba at 2.74–2.87 Å
O ×1 at 0.8568 0.1562 0.5544; neighbours 1 Si at 1.64 Å, 1 Ti at 1.98 Å, 2 Ba at 2.74–2.86 Å
O ×1 at 0.3455 0.1570 0.5558; neighbours 1 Si at 1.63 Å, 1 Ti at 1.99 Å, 2 Ba at 2.73–2.85 Å
O ×1 at 0.1290 0.6750 0.3991; neighbours 1 Si at 1.59 Å, 1 Ti at 2.03 Å, 2 Na at 2.25–2.41 Å
O ×1 at 0.0240 0.6867 0.8983; neighbours 1 S at 1.48 Å, 3 Ba at 2.91–3.04 Å
O ×1 at 0.2755 0.6214 0.7635; neighbours 1 S at 1.48 Å, 3 Ba at 2.82–2.86 Å
O ×1 at 0.2380 0.6783 0.0812; neighbours 1 Si at 1.63 Å, 1 Ti at 1.98 Å, 2 Ba at 2.73–2.86 Å
O ×1 at 0.7517 0.2147 0.8721; neighbours 1 S at 1.48 Å, 3 Ba at 2.82–2.86 Å
O ×1 at 0.5470 0.9033 0.3932; neighbours 1 Ti at 1.84 Å, 1 Ca at 2.25 Å, 1 Na at 2.38 Å, 1 Ba at 3.27 Å
O ×1 at 0.1287 0.1103 0.3982; neighbours 1 Si at 1.59 Å, 1 Ti at 2.14 Å, 1 Ca at 2.25 Å, 1 Na at 2.48 Å
O ×1 at 0.3087 0.2144 0.8720; neighbours 1 S at 1.48 Å, 3 Ba at 2.82–2.86 Å
O ×1 at 0.5608 0.1495 0.7372; neighbours 1 S at 1.48 Å, 3 Ba at 2.91–3.05 Å
O ×1 at 0.6321 0.3877 0.4049; neighbours 1 Ti at 1.67 Å, 2 Na at 2.32–2.41 Å, 1 Ca at 2.42 Å
O ×1 at 0.4541 0.7263 0.2383; neighbours 1 Si at 1.59 Å, 1 Ti at 2.02 Å, 2 Na at 2.25–2.41 Å
O ×1 at 0.7276 0.3036 0.0783; neighbours 1 Si at 1.64 Å, 1 Ti at 1.99 Å, 2 Ba at 2.81–2.85 Å
O ×1 at 0.0342 0.9486 0.2431; neighbours 1 Ti at 1.83 Å, 1 Ca at 2.25 Å, 1 Na at 2.36 Å, 1 Ba at 3.29 Å
O ×1 at 0.4536 0.1619 0.2354; neighbours 1 Si at 1.59 Å, 1 Ti at 2.16 Å, 1 Ca at 2.26 Å, 1 Na at 2.50 Å
O ×1 at 0.8325 0.6224 0.7634; neighbours 1 S at 1.48 Å, 3 Ba at 2.82–2.86 Å
O ×1 at 0.3463 0.5315 0.5572; neighbours 1 Si at 1.63 Å, 1 Ti at 1.99 Å, 2 Ba at 2.79–2.85 Å
O ×1 at 0.4826 0.9900 0.0844; neighbours 2 Si at 1.66 Å, 2 Ba at 2.88 Å
Volume 553.6 Å³ per formula unit, formation energy −2940 kcal/mol

---

BaCaNdNbO6
Space group C2/c (No. 15), 40 atoms in the conventional cell
Cell: a = 8.335 Å, b = 8.314 Å, c = 8.441 Å, β = 90.13 °
Ba ×4 at 0.0000 0.0151 0.7500; neighbours 10 O at 2.66–3.13 Å
Ca ×4 at 0.0000 0.5173 0.7500; neighbours 6 O at 2.38–3.00 Å
Nd ×4 at 0.2500 0.7500 0.5000; neighbours 6 O at 2.29–2.36 Å
Nb ×4 at 0.2500 0.2500 0.5000; neighbours 6 O at 1.96–2.02 Å
O ×8 at 0.6969 0.5202 0.4960; neighbours 1 Nb at 1.96 Å, 1 Nd at 2.29 Å, 2 Ba at 2.66–2.70 Å
O ×8 at 0.0213 0.6949 0.0587; neighbours 1 Nb at 2.02 Å, 1 Nd at 2.36 Å, 2 Ca at 2.40–3.00 Å, 1 Ba at 2.91 Å
O ×8 at 0.1913 0.7285 0.7695; neighbours 1 Nb at 2.01 Å, 1 Nd at 2.34 Å, 1 Ca at 2.38 Å, 2 Ba at 2.87–3.13 Å
Volume 146.2 Å³ per formula unit, formation energy −764 kcal/mol

---

BaCaNdNbO6
Space group P222 (No. 16), 40 atoms in the conventional cell
Cell: a = 8.335 Å, b = 8.354 Å, c = 8.392 Å
Ba ×1 at 0.5000 0.5000 0.5000; neighbours 12 O at 2.80–3.04 Å
Ba ×1 at 0.0000 0.0000 0.0000; neighbours 12 O at 2.81–3.15 Å
Ba ×1 at 0.5000 0.0000 0.0000; neighbours 12 O at 2.63–3.28 Å
Ba ×1 at 0.0000 0.0000 0.5000; neighbours 12 O at 2.66–3.56 Å
Ca ×1 at 0.0000 0.5000 0.0000; neighbours 4 O at 2.37 Å
Ca ×1 at 0.5000 0.0000 0.5000; neighbours 8 O at 2.35–3.15 Å
Ca ×1 at 0.0000 0.5000 0.5000; neighbours 8 O at 2.38–3.01 Å
Ca ×1 at 0.5000 0.5000 0.0000; neighbours 8 O at 2.41–2.80 Å
Nd ×4 at 0.2507 0.2542 0.2527; neighbours 6 O at 2.28–2.34 Å
Nb ×4 at 0.7472 0.7417 0.7517; neighbours 6 O at 1.96–2.01 Å
O ×4 at 0.3164 0.5170 0.2205; neighbours 1 Nb at 1.96 Å, 1 Nd at 2.28 Å, 1 Ca at 2.41 Å, 1 Ba at 2.80 Å
O ×4 at 0.5213 0.2036 0.3086; neighbours 1 Nb at 2.00 Å, 1 Nd at 2.34 Å, 1 Ca at 2.35 Å, 2 Ba at 2.96–3.10 Å
O ×4 at 0.1983 0.2967 0.5217; neighbours 1 Nb at 2.01 Å, 1 Nd at 2.33 Å, 1 Ca at 2.38 Å, 2 Ba at 2.99–3.04 Å
O ×4 at 0.2093 0.9778 0.2619; neighbours 1 Nb at 2.01 Å, 1 Nd at 2.34 Å, 3 Ba at 2.66–3.28 Å, 1 Ca at 3.15 Å
O ×4 at 0.9800 0.3024 0.2010; neighbours 1 Nb at 2.01 Å, 1 Nd at 2.33 Å, 2 Ca at 2.37–3.01 Å, 2 Ba at 3.04–3.56 Å
O ×4 at 0.2931 0.2372 0.9828; neighbours 1 Nb at 1.98 Å, 1 Nd at 2.30 Å, 2 Ba at 2.63–3.15 Å, 1 Ca at 2.80 Å
Volume 146.1 Å³ per formula unit, formation energy −765 kcal/mol

---

Ba2CaNbO6
Space group Imm2 (No. 44), 20 atoms in the conventional cell
Cell: a = 5.898 Å, b = 8.559 Å, c = 6.045 Å
Ba ×4 at 0.0000 0.7502 0.5240; neighbours 12 O at 2.73–3.32 Å
Ca ×2 at 0.5000 0.5000 0.5015; neighbours 6 O at 2.26–2.31 Å
Nb ×2 at 0.0000 0.5000 0.0264; neighbours 6 O at 1.89–2.09 Å
O ×4 at 0.5000 0.2318 0.5132; neighbours 1 Nb at 1.99 Å, 1 Ca at 2.30 Å, 4 Ba at 2.95–3.09 Å
O ×4 at 0.1886 0.5000 0.7345; neighbours 1 Nb at 2.09 Å, 1 Ca at 2.31 Å, 4 Ba at 2.73–3.32 Å
O ×4 at 0.7440 0.5000 0.2142; neighbours 1 Nb at 1.89 Å, 1 Ca at 2.26 Å, 4 Ba at 2.82–3.22 Å
Volume 152.6 Å³ per formula unit, formation energy −696 kcal/mol

---

Ba5Ca2Nb3O15
Space group P1 (No. 1), 50 atoms in the conventional cell
Cell: a = 8.397 Å, b = 10.250 Å, c = 10.290 Å, α = 80.77 °, β = 66.09 °, γ = 66.54 °
Ba ×1 at 0.2707 0.4970 0.4826; neighbours 12 O at 2.78–3.45 Å
Ba ×1 at 0.6568 0.9011 0.2926; neighbours 12 O at 2.70–3.25 Å
Ba ×1 at 0.8479 0.0944 0.7029; neighbours 12 O at 2.77–3.15 Å
Ba ×1 at 0.4325 0.7043 0.9129; neighbours 12 O at 2.75–3.49 Å
Ba ×1 at 0.0428 0.2960 0.1073; neighbours 12 O at 2.74–3.31 Å
Ba ×1 at 0.5485 0.2944 0.1014; neighbours 12 O at 2.78–3.32 Å
Ba ×1 at 0.9425 0.7060 0.9096; neighbours 12 O at 2.74–3.29 Å
Ba ×1 at 0.1353 0.9051 0.2965; neighbours 12 O at 2.71–3.45 Å
Ba ×1 at 0.7718 0.4927 0.4838; neighbours 12 O at 2.74–3.49 Å
Ba ×1 at 0.3531 0.0973 0.7034; neighbours 12 O at 2.75–3.21 Å
Ca ×1 at 0.2021 0.1948 0.3969; neighbours 6 O at 2.25–2.33 Å
Ca ×1 at 0.3971 0.4006 0.8067; neighbours 6 O at 2.25–2.32 Å
Ca ×1 at 0.5971 0.6017 0.1988; neighbours 6 O at 2.25–2.38 Å
Ca ×1 at 0.8008 0.8013 0.5984; neighbours 6 O at 2.25–2.33 Å
Nb ×1 at 0.9234 0.4001 0.7860; neighbours 6 O at 1.88–2.29 Å
Nb ×1 at 0.3183 0.7854 0.6035; neighbours 6 O at 1.88–2.26 Å
Nb ×1 at 0.4868 0.9989 0.9982; neighbours 6 O at 1.94–2.31 Å
Nb ×1 at 0.0995 0.5977 0.2030; neighbours 6 O at 1.92–2.26 Å
Nb ×1 at 0.6939 0.2042 0.4055; neighbours 6 O at 1.91–2.30 Å
Nb ×1 at 0.9871 0.0026 0.9985; neighbours 6 O at 1.91–2.23 Å
O ×1 at 0.1230 0.3890 0.8320; neighbours 1 Nb at 1.88 Å, 1 Ca at 2.26 Å, 4 Ba at 2.74–3.45 Å
O ×1 at 0.5121 0.8157 0.6269; neighbours 1 Nb at 1.88 Å, 1 Ca at 2.27 Å, 4 Ba at 2.75–3.33 Å
O ×1 at 0.7575 0.0017 0.0050; neighbours 2 Nb at 1.91–2.31 Å, 4 Ba at 2.87–2.98 Å
O ×1 at 0.3083 0.6272 0.2183; neighbours 1 Nb at 1.96 Å, 1 Ca at 2.26 Å, 4 Ba at 2.71–3.32 Å
O ×1 at 0.9318 0.2092 0.3889; neighbours 1 Nb at 1.96 Å, 1 Ca at 2.25 Å, 4 Ba at 2.77–3.15 Å
O ×1 at 0.7227 0.4914 0.9741; neighbours 1 Nb at 2.04 Å, 1 Ca at 2.38 Å, 4 Ba at 2.77–3.31 Å
O ×1 at 0.1360 0.9088 0.8086; neighbours 2 Nb at 1.99–2.26 Å, 4 Ba at 2.91–3.01 Å
O ×1 at 0.3612 0.0999 0.1777; neighbours 1 Nb at 1.94 Å, 1 Ca at 2.25 Å, 4 Ba at 2.84–3.07 Å
O ×1 at 0.9268 0.7103 0.3781; neighbours 1 Nb at 1.97 Å, 1 Ca at 2.25 Å, 4 Ba at 2.70–3.32 Å
O ×1 at 0.5537 0.3104 0.5790; neighbours 1 Nb at 1.91 Å, 1 Ca at 2.30 Å, 4 Ba at 2.82–3.15 Å
O ×1 at 0.9527 0.1906 0.9099; neighbours 2 Nb at 1.96–2.29 Å, 4 Ba at 2.91–3.03 Å
O ×1 at 0.3029 0.6226 0.7138; neighbours 1 Nb at 1.88 Å, 1 Ca at 2.28 Å, 4 Ba at 2.74–3.49 Å
O ×1 at 0.5488 0.8187 0.0977; neighbours 1 Nb at 1.95 Å, 1 Ca at 2.25 Å, 4 Ba at 2.86–3.07 Å
O ×1 at 0.1403 0.4218 0.3061; neighbours 1 Nb at 1.92 Å, 1 Ca at 2.30 Å, 4 Ba at 2.74–3.09 Å
O ×1 at 0.7471 0.0179 0.4931; neighbours 1 Nb at 1.94 Å, 1 Ca at 2.27 Å, 4 Ba at 2.91–3.01 Å
O ×1 at 0.6659 0.4079 0.8150; neighbours 1 Nb at 2.03 Å, 1 Ca at 2.32 Å, 4 Ba at 2.91–3.22 Å
O ×1 at 0.0719 0.8268 0.5826; neighbours 1 Nb at 2.03 Å, 1 Ca at 2.33 Å, 4 Ba at 2.77–3.29 Å
O ×1 at 0.2590 0.9973 0.9913; neighbours 2 Nb at 1.95–2.23 Å, 4 Ba at 2.85–3.01 Å
O ×1 at 0.8792 0.5942 0.1784; neighbours 1 Nb at 1.98 Å, 1 Ca at 2.26 Å, 4 Ba at 2.74–3.08 Å
O ×1 at 0.4751 0.1877 0.3923; neighbours 1 Nb at 1.97 Å, 1 Ca at 2.25 Å, 4 Ba at 2.85–3.05 Å
O ×1 at 0.0449 0.2820 0.6242; neighbours 1 Nb at 1.89 Å, 1 Ca at 2.29 Å, 4 Ba at 2.84–3.26 Å
O ×1 at 0.4689 0.6858 0.4294; neighbours 1 Nb at 1.89 Å, 1 Ca at 2.32 Å, 4 Ba at 2.74–3.45 Å
O ×1 at 0.6606 0.8971 0.8190; neighbours 1 Nb at 1.96 Å, 1 Ca at 2.27 Å, 4 Ba at 2.80–3.13 Å
O ×1 at 0.2581 0.5118 0.0174; neighbours 1 Nb at 1.93 Å, 1 Ca at 2.25 Å, 4 Ba at 2.75–3.19 Å
O ×1 at 0.8696 0.0876 0.1903; neighbours 2 Nb at 1.98–2.30 Å, 4 Ba at 2.77–3.07 Å
O ×1 at 0.9021 0.5722 0.6842; neighbours 1 Nb at 1.88 Å, 1 Ca at 2.32 Å, 4 Ba at 2.81–3.49 Å
O ×1 at 0.2274 0.9749 0.5087; neighbours 1 Nb at 2.03 Å, 1 Ca at 2.33 Å, 4 Ba at 2.86–3.22 Å
O ×1 at 0.4760 0.1777 0.8947; neighbours 1 Nb at 1.95 Å, 1 Ca at 2.26 Å, 4 Ba at 2.79–3.22 Å
O ×1 at 0.0513 0.8091 0.0888; neighbours 2 Nb at 2.01–2.26 Å, 4 Ba at 2.80–2.96 Å
O ×1 at 0.6571 0.3777 0.2861; neighbours 1 Nb at 1.98 Å, 1 Ca at 2.26 Å, 4 Ba at 2.78–3.12 Å
Volume 371.4 Å³ per formula unit, formation energy −1832 kcal/mol